## Crystal structure (computed, ±3 kJ/mol per atom)

### LiCo2S4
Space group Imma (No. 74), 28 atoms in the conventional cell
Cell: a = 6.597 Å, b = 6.853 Å, c = 9.571 Å
Li ×4 at 0.2500 0.2500 0.2500; neighbours 6 S at 2.38–2.42 Å
Co ×4 at 0.0000 0.2500 0.8722; neighbours 4 S at 2.11–2.18 Å
Co ×4 at 0.5000 0.0000 0.0000; neighbours 6 S at 2.26–2.28 Å
S ×8 at 0.2721 0.7500 0.9986; neighbours 3 Co at 2.18–2.28 Å, 1 Li at 2.38 Å
S ×8 at 0.0000 0.9931 0.2637; neighbours 2 Co at 2.11–2.26 Å, 2 Li at 2.42 Å
Volume 108.2 Å³ per formula unit, formation energy -297 kJ/mol